# Crystal structures (computed, machine-learned potential, ±0.05 eV per atom)

### Li4V3O4F8
Space group P1 (No. 1), 19 atoms in the conventional cell
Cell: a = 5.477 Å, b = 5.672 Å, c = 6.535 Å, α = 97.52 °, β = 100.29 °, γ = 94.56 °
Li ×1 at 0.8822 0.6865 0.4761; neighbours 4 F at 1.78–1.98 Å
Li ×1 at 0.6847 0.3950 0.8204; neighbours 4 F at 1.90–2.04 Å
Li ×1 at 0.4071 0.8907 0.6761; neighbours 5 F at 1.84–2.20 Å
Li ×1 at 0.1711 0.3981 0.5985; neighbours 4 F at 1.75–1.95 Å
V ×1 at 0.6037 0.1242 0.3362; neighbours 3 O at 1.65–2.04 Å, 3 F at 1.93–2.09 Å
V ×1 at 0.3097 0.5875 0.1254; neighbours 3 O at 1.66–1.94 Å, 3 F at 1.95–2.16 Å
V ×1 at 0.0081 0.0068 0.9880; neighbours 3 O at 1.63–2.02 Å, 3 F at 1.92–1.97 Å
O ×1 at 0.8563 0.0652 0.2423; neighbours 2 V at 1.65–1.99 Å
O ×1 at 0.5414 0.4329 0.2147; neighbours 2 V at 1.66–2.04 Å
O ×1 at 0.3380 0.9257 0.1428; neighbours 3 V at 1.90–2.02 Å
O ×1 at 0.1174 0.2851 0.0003; neighbours 2 V at 1.63–1.94 Å
F ×1 at 0.9371 0.6620 0.9974; neighbours 2 V at 1.97–2.16 Å, 1 Li at 2.04 Å
F ×1 at 0.8258 0.3735 0.5735; neighbours 3 Li at 1.86–1.98 Å, 1 V at 2.09 Å
F ×1 at 0.6172 0.8475 0.4799; neighbours 2 Li at 1.78–1.88 Å, 1 V at 1.93 Å
F ×1 at 0.3780 0.1939 0.5311; neighbours 2 Li at 1.75–2.07 Å, 1 V at 1.95 Å
F ×1 at 0.6778 0.0611 0.8591; neighbours 2 Li at 1.84–1.94 Å, 1 V at 1.92 Å
F ×1 at 0.1654 0.5979 0.3783; neighbours 2 Li at 1.86–1.94 Å, 1 V at 1.95 Å
F ×1 at 0.3997 0.5767 0.8416; neighbours 3 Li at 1.95–2.20 Å, 1 V at 2.00 Å
F ×1 at 0.0790 0.8897 0.7183; neighbours 2 Li at 1.87–1.93 Å, 1 V at 1.92 Å
Volume 196.9 Å³ per formula unit, formation energy -55.24 eV per formula unit

### SrH16O10
Space group P1 (No. 1), 54 atoms in the conventional cell
Cell: a = 6.180 Å, b = 6.188 Å, c = 11.207 Å, α = 86.87 °, β = 89.90 °, γ = 89.96 °
Sr ×1 at 0.9900 0.0301 0.5031; neighbours 8 O at 2.58–2.66 Å
Sr ×1 at 0.9876 0.9704 0.9937; neighbours 8 O at 2.58–2.65 Å
H ×1 at 0.6080 0.3334 0.3904; neighbours 1 O at 1.00 Å
H ×1 at 0.7155 0.6674 0.3895; neighbours 1 O at 1.00 Å
H ×1 at 0.7992 0.7857 0.2749; neighbours 1 O at 0.98 Å
H ×1 at 0.2618 0.4356 0.3965; neighbours 1 O at 0.99 Å
H ×1 at 0.0183 0.4890 0.3737; neighbours 1 O at 0.97 Å
H ×1 at 0.4437 0.0243 0.3743; neighbours 1 O at 0.98 Å
H ×1 at 0.3770 0.7834 0.3908; neighbours 1 O at 1.00 Å
H ×1 at 0.7361 0.2138 0.2906; neighbours 1 O at 0.98 Å
H ×1 at 0.1880 0.7353 0.7837; neighbours 1 O at 0.98 Å
H ×1 at 0.2713 0.5985 0.8953; neighbours 1 O at 1.00 Å
H ×1 at 0.9468 0.4256 0.8515; neighbours 1 O at 0.97 Å
H ×1 at 0.7145 0.3686 0.8973; neighbours 1 O at 1.00 Å
H ×1 at 0.7302 0.7958 0.7792; neighbours 1 O at 0.97 Å
H ×1 at 0.6076 0.7048 0.8927; neighbours 1 O at 0.99 Å
H ×1 at 0.4243 0.0322 0.8521; neighbours 1 O at 0.97 Å
H ×1 at 0.3771 0.2617 0.8979; neighbours 1 O at 1.00 Å
H ×1 at 0.2696 0.3943 0.6076; neighbours 1 O at 1.00 Å
H ×1 at 0.1914 0.2582 0.7207; neighbours 1 O at 0.97 Å
H ×1 at 0.9481 0.5697 0.6445; neighbours 1 O at 0.97 Å
H ×1 at 0.7129 0.6261 0.6018; neighbours 1 O at 1.00 Å
H ×1 at 0.7294 0.1978 0.7160; neighbours 1 O at 0.97 Å
H ×1 at 0.6045 0.2910 0.6046; neighbours 1 O at 1.00 Å
H ×1 at 0.4182 0.9625 0.6505; neighbours 1 O at 0.97 Å
H ×1 at 0.3720 0.7325 0.6069; neighbours 1 O at 1.00 Å
H ×1 at 0.9486 0.3780 0.1416; neighbours 1 O at 0.97 Å
H ×1 at 0.7075 0.3380 0.1109; neighbours 1 O at 1.00 Å
H ×1 at 0.1224 0.6553 0.2111; neighbours 1 O at 0.96 Å
H ×1 at 0.2629 0.5701 0.1078; neighbours 1 O at 1.01 Å
H ×1 at 0.2835 0.0582 0.2142; neighbours 1 O at 0.97 Å
H ×1 at 0.3674 0.2320 0.1144; neighbours 1 O at 1.00 Å
H ×1 at 0.5495 0.9218 0.1279; neighbours 1 O at 0.98 Å
H ×1 at 0.6073 0.6821 0.1086; neighbours 1 O at 1.00 Å
O ×1 at 0.4920 0.5487 0.4271; neighbours 1 O at 1.49 Å
O ×1 at 0.4896 0.4752 0.9438; neighbours 1 O at 1.49 Å
O ×1 at 0.4901 0.5225 0.5597; neighbours 1 O at 1.49 Å
O ×1 at 0.4859 0.4619 0.0766; neighbours 1 O at 1.49 Å
O ×1 at 0.8487 0.7398 0.3551; neighbours 2 H at 0.98–1.00 Å, 1 Sr at 2.66 Å
O ×1 at 0.1197 0.3688 0.3792; neighbours 2 H at 0.97–0.99 Å, 1 Sr at 2.58 Å
O ×1 at 0.3167 0.9302 0.3704; neighbours 2 H at 0.98–1.00 Å, 1 Sr at 2.60 Å
O ×1 at 0.6750 0.1916 0.3709; neighbours 2 H at 0.98–1.00 Å, 1 Sr at 2.61 Å
O ×1 at 0.1395 0.6708 0.8606; neighbours 2 H at 0.98–1.00 Å, 1 Sr at 2.62 Å
O ×1 at 0.8466 0.3045 0.8618; neighbours 2 H at 0.97–1.00 Å, 1 Sr at 2.62 Å
O ×1 at 0.6738 0.8387 0.8556; neighbours 2 H at 0.97–0.99 Å, 1 Sr at 2.64 Å
O ×1 at 0.3065 0.1336 0.8631; neighbours 2 H at 0.97–1.00 Å, 1 Sr at 2.62 Å
O ×1 at 0.1404 0.3213 0.6442; neighbours 2 H at 0.97–1.00 Å, 1 Sr at 2.63 Å
O ×1 at 0.8496 0.6916 0.6316; neighbours 2 H at 0.97–1.00 Å, 1 Sr at 2.62 Å
O ×1 at 0.6712 0.1556 0.6399; neighbours 2 H at 0.97–1.00 Å, 1 Sr at 2.64 Å
O ×1 at 0.3005 0.8602 0.6417; neighbours 2 H at 0.97–1.00 Å, 1 Sr at 2.65 Å
O ×1 at 0.8427 0.2619 0.1387; neighbours 2 H at 0.97–1.00 Å, 1 Sr at 2.65 Å
O ×1 at 0.1171 0.6329 0.1268; neighbours 2 H at 0.96–1.01 Å, 1 Sr at 2.62 Å
O ×1 at 0.3052 0.0842 0.1287; neighbours 2 H at 0.97–1.00 Å, 1 Sr at 2.60 Å
O ×1 at 0.6735 0.8239 0.1270; neighbours 2 H at 0.98–1.00 Å, 1 Sr at 2.58 Å
Volume 214.0 Å³ per formula unit, formation energy -33.37 eV per formula unit

### K2Mo2C4O15
Space group P2_1/c (No. 14), 46 atoms in the conventional cell
Cell: a = 7.887 Å, b = 14.240 Å, c = 5.834 Å, β = 90.60 °
K ×4 at 0.2869 0.3543 0.8307; neighbours 7 O at 2.66–3.00 Å
Mo ×4 at 0.9403 0.1105 0.8421; neighbours 6 O at 1.69–2.55 Å
C ×4 at 0.5734 0.0859 0.7369; neighbours 2 O at 1.21–1.29 Å, 1 C at 1.54 Å
C ×4 at 0.6143 0.1905 0.6996; neighbours 2 O at 1.22–1.30 Å, 1 C at 1.54 Å
O ×4 at 0.9300 0.6915 0.5278; neighbours 1 Mo at 1.71 Å, 2 K at 2.77–3.00 Å
O ×4 at 0.7804 0.3812 0.7197; neighbours 1 Mo at 2.55 Å
O ×4 at 0.7681 0.2123 0.7584; neighbours 1 C at 1.30 Å, 1 Mo at 2.04 Å
O ×2 at 0.0000 0.0000 0.0000; neighbours 2 Mo at 1.88 Å
O ×4 at 0.0196 0.0947 0.5769; neighbours 1 Mo at 1.69 Å, 1 K at 2.66 Å
O ×4 at 0.5681 0.5551 0.7983; neighbours 1 C at 1.21 Å, 1 K at 2.76 Å
O ×4 at 0.5103 0.2453 0.6208; neighbours 1 C at 1.22 Å, 2 K at 2.66–2.81 Å
O ×4 at 0.7053 0.0393 0.8055; neighbours 1 C at 1.29 Å, 1 Mo at 2.12 Å, 1 K at 2.75 Å
Volume 327.6 Å³ per formula unit, formation energy -30.56 eV per formula unit

### KOsH2NBr4
Space group P2_1 (No. 4), 18 atoms in the conventional cell
Cell: a = 7.888 Å, b = 6.337 Å, c = 9.304 Å, β = 100.66 °
K ×2 at 0.1454 0.6935 0.7298; neighbours 1 H at 2.84 Å, 8 Br at 3.22–4.02 Å, 1 N at 3.28 Å
H ×2 at 0.7569 0.7739 0.0048; neighbours 1 Br at 1.44 Å
H ×2 at 0.8324 0.9161 0.7243; neighbours 1 Os at 1.61 Å, 1 K at 2.84 Å
Os ×2 at 0.6748 0.7644 0.6531; neighbours 1 H at 1.61 Å, 1 N at 1.63 Å, 4 Br at 2.50–2.94 Å
Br ×2 at 0.9265 0.7261 0.0867; neighbours 1 H at 1.44 Å, 3 K at 3.52–4.02 Å
Br ×2 at 0.4789 0.4182 0.1579; neighbours 1 Os at 2.51 Å, 1 K at 3.28 Å
Br ×2 at 0.8282 0.7118 0.4436; neighbours 1 Os at 2.50 Å, 3 K at 3.30–3.68 Å
Br ×2 at 0.6133 0.1800 0.5135; neighbours 2 Os at 2.56–2.94 Å, 1 K at 3.22 Å
N ×2 at 0.7484 0.5546 0.7459; neighbours 1 Os at 1.63 Å, 1 K at 3.28 Å
Volume 228.5 Å³ per formula unit, formation energy -3.28 eV per formula unit

* * *

# Crystal structures (±5 kJ/mol per atom)

### Sr2Cu2NiAlO7
Space group Ima2 (No. 46), 52 atoms in the conventional cell
Cell: a = 22.520 Å, b = 5.321 Å, c = 5.253 Å
Sr ×8; neighbours 9 O at 2.41–3.26 Å
Al ×4; neighbours 4 O at 1.82 Å
Cu ×8; neighbours 4 O at 1.94 Å
Ni ×4; neighbours 4 O at 1.85–1.88 Å
O ×4; neighbours 2 Ni at 1.88 Å, 2 Sr at 2.41 Å
O ×8; neighbours 1 Al at 1.82 Å, 2 Cu at 1.94 Å, 2 Sr at 2.52–3.17 Å
O ×8; neighbours 1 Al at 1.82 Å, 2 Cu at 1.94 Å, 2 Sr at 2.52–3.26 Å
O ×8; neighbours 1 Ni at 1.85 Å, 4 Sr at 2.51–2.91 Å
Volume 157.4 Å³ per formula unit, formation energy -2522 kJ/mol

---

### SmFe5
Space group P6/mmm (No. 191), 6 atoms in the conventional cell
Cell: a = 5.100 Å, c = 3.973 Å
Sm ×1; neighbours 18 Fe at 2.94–3.23 Å, 2 Sm at 3.97 Å
Fe ×2; neighbours 9 Fe at 2.47–2.94 Å, 3 Sm at 2.94 Å
Fe ×3; neighbours 8 Fe at 2.47–2.55 Å, 4 Sm at 3.23 Å
Volume 89.5 Å³ per formula unit, formation energy 8 kJ/mol

---

### Pt3B
Space group P6_3/mmc (No. 194), 8 atoms in the conventional cell
Cell: a = 7.001 Å, c = 2.737 Å
B ×2; neighbours 6 Pt at 2.15 Å
Pt ×6; neighbours 2 B at 2.15 Å, 8 Pt at 2.74–2.87 Å
Volume 58.1 Å³ per formula unit, formation energy 40 kJ/mol

---

### YPd2Zn
Space group R-3m (No. 166), 12 atoms in the conventional cell
Cell: a = 4.387 Å, c = 13.067 Å
Y ×3; neighbours 8 Pd at 2.87–2.94 Å, 6 Zn at 3.34 Å, 6 Y at 4.39 Å
Zn ×3; neighbours 6 Pd at 2.63 Å, 6 Y at 3.34 Å
Pd ×6; neighbours 3 Zn at 2.63 Å, 4 Y at 2.87–2.94 Å, 3 Pd at 2.89 Å
Volume 72.6 Å³ per formula unit, formation energy -300 kJ/mol

---

### Mg6YSiO8
Space group Cm (No. 8), 32 atoms in the conventional cell
Cell: a = 5.864 Å, b = 5.894 Å, c = 10.598 Å, β = 91.70 °
Y ×2; neighbours 5 O at 2.18–2.32 Å
Mg ×2; neighbours 5 O at 2.04–2.08 Å
Mg ×2; neighbours 6 O at 2.00–2.16 Å
Mg ×4; neighbours 5 O at 2.08–2.45 Å
Mg ×4; neighbours 6 O at 2.07–2.16 Å
Si ×2; neighbours 3 O at 1.69–1.80 Å
O ×2; neighbours 1 Y at 2.18 Å, 4 Mg at 2.23–2.26 Å
O ×2; neighbours 1 Si at 1.80 Å, 4 Mg at 2.07–2.16 Å
O ×2; neighbours 5 Mg at 2.00–2.12 Å
O ×2; neighbours 6 Mg at 2.04–2.16 Å
O ×4; neighbours 3 Mg at 2.07 Å, 2 Y at 2.32 Å
O ×4; neighbours 1 Si at 1.69 Å, 4 Mg at 2.07–2.45 Å
Volume 183.1 Å³ per formula unit, formation energy -4292 kJ/mol

---

### Li2CuBiO4
Space group I-4m2 (No. 119), 16 atoms in the conventional cell
Cell: a = 4.267 Å, c = 9.193 Å
Li ×2; neighbours 6 O at 2.14–2.28 Å
Li ×2; neighbours 6 O at 2.13–2.39 Å
Cu ×2; neighbours 6 O at 2.14–2.32 Å
Bi ×2; neighbours 6 O at 2.13–2.20 Å
O ×4; neighbours 2 Bi at 2.13 Å, 3 Li at 2.13–2.28 Å, 1 Cu at 2.32 Å
O ×4; neighbours 3 Li at 2.14–2.39 Å, 2 Cu at 2.14 Å, 1 Bi at 2.20 Å
Volume 83.7 Å³ per formula unit, formation energy -1023 kJ/mol

---

### LiBa2CoCu2SmO7
Space group P1 (No. 1), 14 atoms in the conventional cell
Cell: a = 3.827 Å, b = 3.963 Å, c = 12.461 Å, α = 82.64 °, β = 81.44 °, γ = 89.96 °
Ba ×1; neighbours 8 O at 2.66–3.58 Å
Ba ×1; neighbours 10 O at 2.77–3.00 Å
Li ×1; neighbours 4 O at 1.88–2.25 Å
Sm ×1; neighbours 8 O at 2.35–2.56 Å
Co ×1; neighbours 4 O at 1.81–1.98 Å
Cu ×1; neighbours 4 O at 1.91–1.98 Å
Cu ×1; neighbours 5 O at 1.93–2.31 Å
O ×1; neighbours 2 Cu at 1.91 Å, 1 Li at 2.01 Å, 2 Sm at 2.52–2.56 Å, 1 Ba at 3.58 Å
O ×1; neighbours 2 Cu at 1.93 Å, 2 Sm at 2.40 Å, 2 Ba at 3.00 Å
O ×1; neighbours 1 Li at 1.88 Å, 1 Co at 1.90 Å, 4 Ba at 2.74–2.77 Å
O ×1; neighbours 1 Co at 1.81 Å, 1 Cu at 2.31 Å, 4 Ba at 2.77 Å
O ×1; neighbours 2 Cu at 1.98 Å, 2 Li at 2.17–2.25 Å, 2 Sm at 2.53 Å, 1 Ba at 3.38 Å
O ×1; neighbours 2 Cu at 2.00 Å, 2 Sm at 2.35 Å, 2 Ba at 2.95 Å
O ×1; neighbours 2 Co at 1.98 Å, 4 Ba at 2.66–2.87 Å
Volume 185.4 Å³ per formula unit, formation energy -2868 kJ/mol

---

### Sr4RuN4
Space group P-1 (No. 2), 18 atoms in the conventional cell
Cell: a = 6.322 Å, b = 6.367 Å, c = 8.975 Å, α = 70.36 °, β = 80.16 °, γ = 70.08 °
Sr ×2; neighbours 5 N at 2.53–2.82 Å
Sr ×2; neighbours 5 N at 2.48–3.28 Å
Sr ×2; neighbours 5 N at 2.48–2.76 Å
Sr ×2; neighbours 6 N at 2.60–3.04 Å
Ru ×2; neighbours 4 N at 1.83–2.13 Å
N ×2; neighbours 1 Ru at 2.13 Å, 5 Sr at 2.48–2.67 Å
N ×2; neighbours 1 Ru at 2.02 Å, 5 Sr at 2.48–2.70 Å
N ×2; neighbours 1 Ru at 1.97 Å, 5 Sr at 2.54–2.69 Å
N ×2; neighbours 1 Ru at 1.83 Å, 6 Sr at 2.75–3.28 Å
Volume 159.6 Å³ per formula unit, formation energy -381 kJ/mol